# Crystal structures (calculated, machine-learned potential, ±3 kJ/mol per atom)

CeMoClO4
Space group P2_1/c (No. 14), 28 atoms in the conventional cell
Cell: a = 9.517 Å, b = 5.785 Å, c = 7.852 Å, β = 90.18 °
Ce ×4 at 0.7068 0.3045 0.1276; neighbours 6 O at 2.46–2.54 Å, 4 Cl at 2.96–3.71 Å
Mo ×4 at 0.1433 0.2517 0.0893; neighbours 5 O at 1.74–2.24 Å
Cl ×4 at 0.4765 0.2375 0.3751; neighbours 4 Ce at 2.96–3.71 Å
O ×4 at 0.9632 0.2332 0.1226; neighbours 1 Mo at 1.74 Å, 1 Ce at 2.47 Å
O ×4 at 0.1557 0.1796 0.3691; neighbours 2 Mo at 1.78–2.24 Å, 1 Ce at 2.53 Å
O ×4 at 0.7694 0.0121 0.3434; neighbours 1 Mo at 1.80 Å, 2 Ce at 2.47–2.54 Å
O ×4 at 0.7638 0.4793 0.4055; neighbours 1 Mo at 1.81 Å, 2 Ce at 2.46 Å
Volume 108.1 Å³ per formula unit, formation energy -1825 kJ/mol

Ce2NCl3
Space group Ibam (No. 72), 24 atoms in the conventional cell
Cell: a = 6.815 Å, b = 13.550 Å, c = 6.058 Å
Ce ×8 at 0.8221 0.9056 0.0000; neighbours 2 N at 2.32 Å, 6 Cl at 2.87–3.34 Å
N ×4 at 0.5000 0.5000 0.7500; neighbours 4 Ce at 2.32 Å
Cl ×4 at 0.5000 0.0000 0.2500; neighbours 4 Ce at 2.96 Å
Cl ×8 at 0.6902 0.6973 0.0000; neighbours 4 Ce at 2.87–3.34 Å
Volume 139.8 Å³ per formula unit, formation energy -1423 kJ/mol

Ce3NCl6
Space group Pbca (No. 61), 80 atoms in the conventional cell
Cell: a = 10.596 Å, b = 11.102 Å, c = 16.310 Å
Ce ×8 at 0.0134 0.2103 0.9521; neighbours 1 N at 2.24 Å, 7 Cl at 2.82–3.06 Å
Ce ×8 at 0.1612 0.4657 0.8230; neighbours 1 N at 2.31 Å, 7 Cl at 2.85–3.25 Å
Ce ×8 at 0.8589 0.9780 0.4363; neighbours 2 N at 2.37–2.41 Å, 6 Cl at 2.79–3.13 Å
N ×8 at 0.4479 0.5920 0.4391; neighbours 4 Ce at 2.24–2.41 Å
Cl ×8 at 0.1281 0.5601 0.6600; neighbours 3 Ce at 2.88–2.94 Å
Cl ×8 at 0.1695 0.2095 0.8121; neighbours 3 Ce at 2.82–3.25 Å
Cl ×8 at 0.6414 0.5308 0.0525; neighbours 4 Ce at 2.92–3.06 Å
Cl ×8 at 0.3971 0.4183 0.7273; neighbours 3 Ce at 2.93–2.99 Å
Cl ×8 at 0.9689 0.1896 0.6242; neighbours 3 Ce at 2.79–3.06 Å
Cl ×8 at 0.7486 0.2830 0.9540; neighbours 4 Ce at 2.91–3.13 Å
Volume 239.8 Å³ per formula unit, formation energy -2491 kJ/mol

Ce4NS3Cl3
Space group P6_3mc (No. 186), 22 atoms in the conventional cell
Cell: a = 9.273 Å, c = 6.877 Å
Ce ×2 at 0.3333 0.6667 0.7085; neighbours 1 N at 2.36 Å, 6 S at 2.82–3.57 Å, 3 Cl at 3.30 Å
Ce ×6 at 0.2007 0.4014 0.2499; neighbours 1 N at 2.27 Å, 4 S at 2.90–3.18 Å, 3 Cl at 2.92 Å
S ×6 at 0.4693 0.9386 0.9684; neighbours 6 Ce at 2.82–3.57 Å
N ×2 at 0.3333 0.6667 0.3655; neighbours 4 Ce at 2.27–2.36 Å
Cl ×6 at 0.1300 0.2600 0.6414; neighbours 4 Ce at 2.92–3.30 Å
Volume 256.0 Å³ per formula unit, formation energy -2630 kJ/mol
Same arrangement of atoms: Pr4NS3Cl3, Nd4NS3Cl3, La4NS3Cl3

Na3Ce5Cl18
Space group P-6 (No. 174), 26 atoms in the conventional cell
Cell: a = 7.515 Å, c = 12.768 Å
Na ×1 at 0.3333 0.6667 0.5000; neighbours 9 Cl at 2.99–3.02 Å
Na ×2 at 0.0000 0.0000 0.2704; neighbours 6 Cl at 2.74–2.97 Å
Ce ×2 at 0.3333 0.6667 0.8311; neighbours 9 Cl at 2.85–2.98 Å
Ce ×2 at 0.6667 0.3333 0.3410; neighbours 9 Cl at 2.83–3.01 Å
Ce ×1 at 0.6667 0.3333 0.0000; neighbours 9 Cl at 2.89–2.95 Å
Cl ×3 at 0.3059 0.9143 0.0000; neighbours 3 Ce at 2.92–2.95 Å
Cl ×6 at 0.3050 0.9191 0.3265; neighbours 2 Na at 2.74–2.99 Å, 2 Ce at 2.85–2.94 Å
Cl ×6 at 0.3863 0.2994 0.8357; neighbours 3 Ce at 2.89–3.01 Å, 1 Na at 2.97 Å
Cl ×3 at 0.3873 0.2944 0.5000; neighbours 2 Ce at 2.83 Å, 1 Na at 3.02 Å
Volume 624.5 Å³ per formula unit, formation energy -6511 kJ/mol
Same arrangement of atoms: Na3Pr5Cl18

Na3CeCl6
Space group Fm-3m (No. 225), 40 atoms in the conventional cell
Cell: a = 10.705 Å
Na ×8 at 0.7500 0.7500 0.2500
Na ×4 at 0.5000 0.5000 0.0000; neighbours 6 Cl at 2.65 Å
Ce ×4 at 0.5000 0.5000 0.5000; neighbours 6 Cl at 2.70 Å
Cl ×24 at 0.7527 0.0000 0.0000; neighbours 1 Na at 2.65 Å, 1 Ce at 2.70 Å
Volume 306.7 Å³ per formula unit, formation energy -2071 kJ/mol
Same arrangement of atoms: Na3YF6, Na3ScI6, Li3CrF6, Li3CoF6

CeCl3O3
Space group Pnma (No. 62), 28 atoms in the conventional cell
Cell: a = 11.732 Å, b = 8.342 Å, c = 6.616 Å
Ce ×4 at 0.0058 0.2500 0.3966; neighbours 3 O at 2.01–2.46 Å, 5 Cl at 2.73–2.84 Å
Cl ×4 at 0.7743 0.2500 0.5212; neighbours 1 Ce at 2.84 Å
Cl ×8 at 0.9209 0.5498 0.3046; neighbours 2 Ce at 2.73–2.76 Å
O ×4 at 0.0333 0.2500 0.0967; neighbours 1 Ce at 2.01 Å
O ×8 at 0.1733 0.1237 0.2381; neighbours 1 Ce at 2.46 Å
Volume 161.9 Å³ per formula unit, formation energy -407 kJ/mol

CeCl3O12
Space group R3c (No. 161), 96 atoms in the conventional cell
Cell: a = 8.296 Å, c = 25.412 Å
Ce ×6 at 0.6667 0.3333 0.3933; neighbours 9 O at 2.45–2.54 Å, 6 Cl at 3.14–3.77 Å
Cl ×18 at 0.0107 0.3590 0.3335; neighbours 4 O at 1.40–1.46 Å, 2 Ce at 3.14–3.77 Å
O ×18 at 0.4315 0.9126 0.6551; neighbours 1 Cl at 1.46 Å, 1 Ce at 2.54 Å
O ×18 at 0.8373 0.5786 0.4584; neighbours 1 Cl at 1.45 Å, 1 Ce at 2.45 Å
O ×18 at 0.4878 0.9298 0.5056; neighbours 1 Cl at 1.40 Å
O ×18 at 0.0133 0.4559 0.3816; neighbours 1 Cl at 1.46 Å, 1 Ce at 2.54 Å
Volume 252.4 Å³ per formula unit, formation energy -919 kJ/mol
Same arrangement of atoms: HoCl3O12, SmCl3O12, DyCl3O12, LaCl3O12


# Crystal structure (±0.03 eV per atom)

### CeCl3O3
Space group P-1 (No. 2), 28 atoms in the conventional cell
Cell: a = 4.551 Å, b = 8.590 Å, c = 16.900 Å, α = 89.92 °, β = 89.99 °, γ = 84.85 °
Ce ×2 at 0.3615 0.2464 0.4789; neighbours 1 O at 1.86 Å, 6 Cl at 2.73–2.99 Å
Ce ×2 at 0.1386 0.2537 0.9788; neighbours 1 O at 1.86 Å, 6 Cl at 2.73–2.99 Å
Cl ×2 at 0.8470 0.2624 0.3835; neighbours 2 Ce at 2.75–2.84 Å
Cl ×2 at 0.6531 0.2382 0.8836; neighbours 2 Ce at 2.75–2.83 Å
Cl ×2 at 0.3429 0.5519 0.4071; neighbours 2 Ce at 2.88–2.99 Å
Cl ×2 at 0.1571 0.9486 0.9071; neighbours 2 Ce at 2.88–2.99 Å
Cl ×2 at 0.6677 0.0487 0.5824; neighbours 2 Ce at 2.73–2.75 Å
Cl ×2 at 0.8322 0.4509 0.0824; neighbours 2 Ce at 2.73–2.75 Å
O ×2 at 0.0751 0.3263 0.5500; neighbours 1 Ce at 1.86 Å
O ×2 at 0.4249 0.1736 0.0500; neighbours 1 Ce at 1.86 Å
O ×2 at 0.1548 0.1838 0.7249; neighbours 1 O at 1.21 Å
O ×2 at 0.3457 0.3165 0.2250; neighbours 1 O at 1.21 Å
O ×2 at 0.8499 0.6775 0.2627; neighbours 1 O at 1.21 Å
O ×2 at 0.6501 0.8222 0.7627; neighbours 1 O at 1.21 Å
Volume 164.5 Å³ per formula unit, formation energy -9.29 eV per formula unit